Relaxed crystal structure (computed, ±5 kJ/mol per atom)

### CsKMg6
Space group Pm (No. 6), 8 atoms in the conventional cell
Cell: a = 5.822 Å, b = 5.160 Å, c = 9.143 Å, β = 97.15 °
Cs ×1 at 0.8012 0.5000 0.2924; neighbours 8 Mg at 3.79–4.28 Å, 4 K at 3.84–4.14 Å, 4 Cs at 5.16–5.82 Å
K ×1 at 0.2469 0.0000 0.1962; neighbours 6 Mg at 3.74–4.15 Å, 4 Cs at 3.84–4.14 Å
Mg ×1 at 0.6757 0.0000 0.9231; neighbours 7 Mg at 3.02–3.37 Å, 2 K at 3.74–3.90 Å, 2 Cs at 4.24 Å
Mg ×1 at 0.6049 0.0000 0.5898; neighbours 7 Mg at 3.02–3.25 Å, 1 K at 3.93 Å, 2 Cs at 4.02 Å
Mg ×1 at 0.1362 0.0000 0.7387; neighbours 10 Mg at 3.12–3.37 Å, 1 K at 4.15 Å
Mg ×1 at 0.3247 0.5000 0.5835; neighbours 7 Mg at 3.00–3.42 Å, 2 Cs at 3.79–4.08 Å
Mg ×1 at 0.3670 0.5000 0.9137; neighbours 7 Mg at 3.00–3.25 Å, 2 K at 3.78 Å, 1 Cs at 4.02 Å
Mg ×1 at 0.8434 0.5000 0.7626; neighbours 10 Mg at 3.12–3.42 Å, 1 Cs at 4.28 Å
Volume 272.5 Å³ per formula unit, formation energy 122 kJ/mol